LiCuNbO4 polymorphs (calculated, ±1.1 kcal/mol)

1) P4_322, 74.3 Å³ per formula unit, relative energy 0.0 kcal/mol
   Li: 6 O at 2.02–2.32 Å
   Nb: 6 O at 1.87–2.16 Å
   Cu: 4 O at 1.96 Å
   O: 1 Nb at 1.87 Å, 1 Cu at 1.96 Å, 2 Li at 2.02–2.11 Å
   O: 1 Cu at 1.96 Å, 2 Nb at 1.97–2.16 Å, 1 Li at 2.32 Å

2) P4_322, 77.6 Å³ per formula unit, relative energy 3.6 kcal/mol
   Li: 6 O at 2.01–2.42 Å
   Nb: 4 O at 1.85 Å
   Cu: 6 O at 1.96–2.41 Å
   O: 1 Nb at 1.85 Å, 1 Cu at 1.96 Å, 2 Li at 2.01–2.42 Å
   O: 1 Nb at 1.85 Å, 2 Cu at 1.98–2.41 Å, 1 Li at 2.05 Å

* * *

LiCuO polymorphs (±1.9 kJ/mol)

A) F-43m, 29.0 Å³ per formula unit, energy above the lowest 111.1 kJ/mol; a = 4.877 Å
   Li (0.750, 0.750, 0.750): 4 O at 2.11 Å
   Cu (0.250, 0.750, 0.750): 4 O at 2.11 Å
   O (0.500, 0.500, 0.500): 4 Li at 2.11 Å, 4 Cu at 2.11 Å
B) I4/mmm, 33.9 Å³ per formula unit, energy above the lowest 0.0 kJ/mol; a = 8.448 Å, c = 3.796 Å
   Li (0.355, 0.000, 0.500): 4 O at 1.94–2.03 Å
   Cu (0.843, 0.843, 0.000): 2 O at 1.84 Å
   O (0.309, 0.000, 0.000): 2 Cu at 1.84 Å, 4 Li at 1.94–2.03 Å
C) Cmcm, 38.4 Å³ per formula unit, energy above the lowest 32.5 kJ/mol; a = 3.388 Å, b = 9.157 Å, c = 4.946 Å
   Li (0.500, 0.274, 0.750): 2 O at 1.84 Å
   Cu (0.500, 0.000, 0.500): 2 O at 1.83 Å, 2 Cu at 2.47 Å
   O (0.500, 0.148, 0.250): 2 Cu at 1.83 Å, 2 Li at 1.84 Å

* * *

LiCuO2 polymorphs (±7 meV/atom)

1) P3m1, 36.8 Å³ per formula unit, relative energy 129 meV/atom
   Li: 4 O at 1.85–1.97 Å
   Cu: 6 O at 1.95–2.03 Å
   O: 3 Li at 1.97 Å, 3 Cu at 2.03 Å
   O: 1 Li at 1.85 Å, 3 Cu at 1.95 Å

2) C2/m, 36.8 Å³ per formula unit, relative energy 0 meV/atom
   Li: 6 O at 2.12 Å
   Cu: 4 O at 1.83 Å
   O: 2 Cu at 1.83 Å, 3 Li at 2.12 Å

3) R-3m, 33.9 Å³ per formula unit, relative energy 78 meV/atom
   Li: 6 O at 2.10 Å
   Cu: 6 O at 1.98 Å
   O: 3 Cu at 1.98 Å, 3 Li at 2.10 Å

4) Cm, 40.1 Å³ per formula unit, relative energy 33 meV/atom
   Li: 4 O at 1.90–1.99 Å
   Li: 5 O at 1.99–2.18 Å
   Cu: 4 O at 1.82 Å
   Cu: 4 O at 1.82 Å
   O: 2 Cu at 1.82 Å, 2 Li at 1.93 Å
   O: 2 Cu at 1.83 Å, 3 Li at 1.99–2.18 Å
   O: 2 Cu at 1.82 Å, 2 Li at 1.99 Å
   O: 2 Cu at 1.82 Å, 2 Li at 1.90–2.03 Å

* * *

LiCuRu2P4O14 polymorphs

1) P1, 251.9 Å³ per formula unit, energy above the lowest 0 meV/atom; a = 4.802 Å, b = 6.790 Å, c = 8.169 Å, α = 92.6 °, β = 91.2 °, γ = 108.7 °
   Li: 5 O at 1.94–2.17 Å
   Cu: 2 O at 1.99 Å
   P: 4 O at 1.49–1.63 Å
   Ru: 6 O at 1.98–2.11 Å
   O: 1 to 2 P at 1.49–1.63 Å, 0 to 1 Ru at 1.98–2.11 Å, 0 to 1 Li at 1.94–2.17 Å, 0 to 1 Cu at 1.99 Å
2) P1, 258.9 Å³ per formula unit, energy above the lowest 9 meV/atom; a = 4.809 Å, b = 6.957 Å, c = 8.157 Å, α = 94.1 °, β = 95.1 °, γ = 106.7 °
   Li: 4 O at 1.90–2.02 Å
   Cu: 4 O at 1.95–2.25 Å
   P: 4 O at 1.50–1.60 Å
   Ru: 6 O at 2.00–2.10 Å
   O: 1 to 2 P at 1.50–1.60 Å, 0 to 1 Cu at 1.95–2.25 Å, 0 to 1 Ru at 2.00–2.10 Å, 0 to 1 Li at 1.90–2.02 Å
3) P1, 257.7 Å³ per formula unit, energy above the lowest 10 meV/atom; a = 4.851 Å, b = 6.754 Å, c = 8.271 Å, α = 93.1 °, β = 91.8 °, γ = 107.5 °
   Li: 4 O at 1.91–2.01 Å
   Cu: 2 O at 1.96–1.99 Å
   P: 4 O at 1.49–1.60 Å
   Ru: 6 O at 1.97–2.12 Å
   O: 1 to 2 P at 1.49–1.60 Å, 0 to 1 Ru at 1.97–2.12 Å, 0 to 1 Li at 1.91–2.01 Å, 0 to 1 Cu at 1.96–1.99 Å